# Crystal structures (calculated, machine-learned potential, ±0.03 eV/atom)

### Na3ScTiSiP2O12
Space group Cc (No. 9), 80 atoms in the conventional cell
Cell: a = 15.284 Å, b = 8.892 Å, c = 8.818 Å, β = 125.21 °
Na ×4 at 0.7453 0.2738 0.4893
Na ×4 at 0.9988 0.3886 0.7485
Na ×4 at 0.3218 0.5687 0.8908
Sc ×4 at 0.8953 0.2553 0.3565
Ti ×4 at 0.1015 0.2425 0.1480
Si ×4 at 0.8533 0.6091 0.4493
P ×4 at 0.0018 0.0420 0.7672
P ×4 at 0.1454 0.5988 0.0467
O ×4 at 0.8479 0.4298 0.4418
O ×4 at 0.1511 0.4248 0.0562
O ×4 at 0.0585 0.9287 0.7146
O ×4 at 0.4392 0.4568 0.8226
O ×4 at 0.2433 0.6582 0.2276
O ×4 at 0.7509 0.6919 0.2672
O ×4 at 0.1405 0.6402 0.8699
O ×4 at 0.8639 0.6635 0.6303
O ×4 at 0.0472 0.6559 0.0306
O ×4 at 0.9634 0.6773 0.4757
O ×4 at 0.9235 0.1407 0.6007
O ×4 at 0.0874 0.1417 0.9264
Volume 244.8 Å³ per formula unit, formation energy -2.928 eV/atom

### Li2MoTeO6
Space group P2_1/c (No. 14), 40 atoms in the conventional cell
Cell: a = 5.351 Å, b = 12.987 Å, c = 8.405 Å, β = 124.71 °
Li ×4 at 0.5303 0.5690 0.7321
Li ×4 at 0.2370 0.3527 0.4811
Te ×4 at 0.3160 0.7079 0.0654
Mo ×4 at 0.9727 0.5897 0.2528
O ×4 at 0.2002 0.4795 0.3392
O ×4 at 0.8150 0.5908 0.0060
O ×4 at 0.6628 0.5538 0.2628
O ×4 at 0.3114 0.6914 0.2910
O ×4 at 0.1689 0.8447 0.0355
O ×4 at 0.7219 0.7482 0.1907
Volume 120.0 Å³ per formula unit, formation energy -1.936 eV/atom